## Solid-state reactions, energies at 0 K (computed)

K3N + GaF3 -> 3 KF + GaN   -9.19 ± 0.3 eV
2 Nd2Se3 + 3 HfF4 -> 4 NdF3 + 3 HfSe2   -1.85 ± 0.8 eV
3 ZnF2 + 2 ScCl3 -> 3 ZnCl2 + 2 ScF3   -3.58 ± 0.12 eV
2 RbBr + SrI2 -> 2 RbI + SrBr2   -0.33 ± 0.05 eV
Sc2Te3 + 2 LuF3 -> 2 ScF3 + Lu2Te3   -0.10 ± 0.4 eV
CaCl2 + BaS -> CaS + BaCl2   -0.68 ± 0.11 eV

* * *

## K4N2O5 polymorphs (±7 meV/atom)

a) Immm, 208.2 Å³ per formula unit, relative energy 16 meV/atom
   K: 6 O at 2.52–3.00 Å
   K: 2 O at 2.64 Å
   K: 7 O at 2.58–2.97 Å
   N: 2 O at 1.26 Å
   O: 6 K at 2.52–2.64 Å
   O: 1 N at 1.26 Å, 4 K at 2.88–3.00 Å
b) Ccce, 204.9 Å³ per formula unit, relative energy 0 meV/atom
   K: 7 O at 2.59–2.96 Å
   K: 4 O at 2.55–2.96 Å
   N: 2 O at 1.26 Å
   O: 1 N at 1.26 Å, 4 K at 2.90–2.96 Å
   O: 6 K at 2.55–2.59 Å
c) Cmcm, 203.6 Å³ per formula unit, relative energy 2 meV/atom
   K: 6 O at 2.59–3.22 Å
   K: 7 O at 2.53–2.97 Å
   N: 2 O at 1.27 Å
   O: 1 N at 1.27 Å, 5 K at 2.84–3.22 Å
   O: 6 K at 2.53–2.62 Å